Crystal structures of FeNi2Ga (calculated, from a machine-learned potential, ±7 meV/atom)

1) Fm-3m, 46.9 Å³ per formula unit, relative energy 0 meV/atom
   Ga: 8 Ni at 2.48 Å, 6 Fe at 2.86 Å
   Fe: 8 Ni at 2.48 Å, 6 Ga at 2.86 Å
   Ni: 4 Ga at 2.48 Å, 4 Fe at 2.48 Å, 6 Ni at 2.86 Å
2) P4/mmm, 46.9 Å³ per formula unit, relative energy 30 meV/atom
   Ga: 8 Ni at 2.52 Å, 4 Fe at 2.61 Å
   Fe: 8 Ni at 2.52 Å, 4 Ga at 2.61 Å, 2 Fe at 3.43 Å
   Ni: 4 Fe at 2.52 Å, 4 Ga at 2.52 Å, 4 Ni at 2.61 Å